# Relaxed crystal structures (calculated, ±0.7 kcal/mol per atom)

### MgTb2S4
Space group Pnma (No. 62), 28 atoms in the conventional cell
Cell: a = 12.604 Å, b = 3.835 Å, c = 13.276 Å
Tb ×4 at 0.6185 0.7500 0.5758; neighbours 6 S at 2.69–2.80 Å
Tb ×4 at 0.6371 0.7500 0.2054; neighbours 6 S at 2.65–2.82 Å
Mg ×4 at 0.6117 0.2500 0.9520; neighbours 5 S at 2.54–2.62 Å
S ×4 at 0.5080 0.2500 0.1157; neighbours 3 Mg at 2.54–2.60 Å, 2 Tb at 2.78 Å
S ×4 at 0.5270 0.7500 0.3838; neighbours 4 Tb at 2.71–2.80 Å
S ×4 at 0.7260 0.7500 0.7507; neighbours 3 Tb at 2.65–2.69 Å
S ×4 at 0.7631 0.2500 0.5151; neighbours 2 Mg at 2.62 Å, 3 Tb at 2.77–2.82 Å
Volume 160.4 Å³ per formula unit, formation energy -340 kcal/mol

### MgTb2S4
Space group P1 (No. 1), 28 atoms in the conventional cell
Cell: a = 6.805 Å, b = 8.637 Å, c = 10.676 Å, α = 87.56 °, β = 78.85 °, γ = 85.47 °
Tb ×1 at 0.2321 0.0444 0.6776; neighbours 7 S at 2.74–2.98 Å
Tb ×1 at 0.8337 0.9438 0.3214; neighbours 7 S at 2.64–3.20 Å
Tb ×1 at 0.8677 0.5252 0.1984; neighbours 7 S at 2.72–3.10 Å
Tb ×1 at 0.1415 0.4772 0.8023; neighbours 7 S at 2.75–3.08 Å
Tb ×1 at 0.7819 0.8901 0.9711; neighbours 7 S at 2.70–3.02 Å
Tb ×1 at 0.2360 0.1183 0.0316; neighbours 7 S at 2.70–3.00 Å
Tb ×1 at 0.2890 0.6486 0.4431; neighbours 7 S at 2.68–3.58 Å
Tb ×1 at 0.7079 0.3489 0.5509; neighbours 7 S at 2.70–3.49 Å
Mg ×1 at 0.7051 0.7993 0.6558; neighbours 5 S at 2.43–2.89 Å
Mg ×1 at 0.3059 0.1944 0.3465; neighbours 5 S at 2.43–2.90 Å
Mg ×1 at 0.4015 0.6830 0.0441; neighbours 5 S at 2.39–2.64 Å
Mg ×1 at 0.6270 0.3153 0.9610; neighbours 5 S at 2.37–2.77 Å
S ×1 at 0.5636 0.7587 0.2221; neighbours 1 Mg at 2.51 Å, 4 Tb at 2.76–3.02 Å
S ×1 at 0.4579 0.2565 0.7879; neighbours 1 Mg at 2.45 Å, 4 Tb at 2.75–3.00 Å
S ×1 at 0.4701 0.6032 0.6451; neighbours 1 Mg at 2.44 Å, 3 Tb at 2.68–2.79 Å
S ×1 at 0.5281 0.4017 0.3470; neighbours 1 Mg at 2.43 Å, 3 Tb at 2.69–2.80 Å
S ×1 at 0.9920 0.2247 0.2599; neighbours 1 Mg at 2.48 Å, 4 Tb at 2.74–3.49 Å
S ×1 at 0.0113 0.7864 0.7418; neighbours 1 Mg at 2.43 Å, 4 Tb at 2.77–3.58 Å
S ×1 at 0.9596 0.1639 0.8810; neighbours 1 Mg at 2.54 Å, 4 Tb at 2.70–3.08 Å
S ×1 at 0.0701 0.8318 0.1126; neighbours 1 Mg at 2.50 Å, 4 Tb at 2.65–3.10 Å
S ×1 at 0.6176 0.0414 0.5396; neighbours 1 Mg at 2.48 Å, 3 Tb at 2.64–2.79 Å
S ×1 at 0.1737 0.9549 0.4454; neighbours 1 Mg at 2.44 Å, 3 Tb at 2.70–2.89 Å
S ×1 at 0.2415 0.4470 0.0422; neighbours 2 Mg at 2.39–2.77 Å, 3 Tb at 2.77–2.85 Å
S ×1 at 0.7673 0.5585 0.9605; neighbours 2 Mg at 2.37–2.64 Å, 3 Tb at 2.75–2.88 Å
S ×1 at 0.4501 0.8845 0.8689; neighbours 2 Mg at 2.49–2.67 Å, 3 Tb at 2.70–2.98 Å
S ×1 at 0.5687 0.1180 0.1341; neighbours 2 Mg at 2.46–2.67 Å, 3 Tb at 2.70–3.20 Å
S ×1 at 0.8973 0.6414 0.4265; neighbours 4 Tb at 2.71–3.06 Å, 1 Mg at 2.89 Å
S ×1 at 0.1020 0.3389 0.5817; neighbours 4 Tb at 2.75–3.23 Å, 1 Mg at 2.90 Å
Volume 153.4 Å³ per formula unit, formation energy -336 kcal/mol

### MgTi3S6
Space group P-3m1 (No. 164), 10 atoms in the conventional cell
Cell: a = 3.447 Å, c = 17.415 Å
Mg ×1 at 0.0000 0.0000 0.5000; neighbours 6 S at 2.53 Å
Ti ×1 at 0.0000 0.0000 0.0000; neighbours 6 S at 2.43 Å
Ti ×2 at 0.0000 0.0000 0.3171; neighbours 6 S at 2.39–2.57 Å
S ×2 at 0.3333 0.6667 0.0800; neighbours 3 Ti at 2.43 Å
S ×2 at 0.3333 0.6667 0.4102; neighbours 3 Mg at 2.53 Å, 3 Ti at 2.57 Å
S ×2 at 0.3333 0.6667 0.7592; neighbours 3 Ti at 2.39 Å
Volume 179.2 Å³ per formula unit, formation energy -337 kcal/mol